Mixtures of solids and their lowest-energy products at 0 K (computed, from a machine-learned potential)

TbN + Li3N: no products of lower energy found
2 Tl2O3 + 3 Sn -> 4 Tl + 3 SnO2   -917 ± 20 kJ/mol
3 SbCl3 + 2 CCl3 -> 2 C + 3 SbCl5   -13 ± 40 kJ/mol
3 K2Se + 3 GeSe -> Ge + 2 K3GeSe3   -316 ± 60 kJ/mol
NdN + 3 Al -> AlN + NdAl2   -177 ± 40 kJ/mol